# Crystal structures (computed, machine-learned potential, ±1.2 kcal/mol per atom)

CeH2
Space group Fm-3m (No. 225), 12 atoms in the conventional cell
Cell: a = 5.522 Å
Ce ×4 at 0.0000 0.5000 0.5000; neighbours 8 H at 2.39 Å
H ×8 at 0.7500 0.2500 0.2500; neighbours 4 Ce at 2.39 Å
Volume 42.1 Å³ per formula unit, formation energy -47 kcal/mol
Same arrangement of atoms: PuO2, ScH2, Cu2Se, NpN2

---

Ce2H5
Space group I4_1/amd (No. 141), 28 atoms in the conventional cell, origin choice 2
Cell: a = 5.441 Å, c = 11.054 Å
Ce ×8 at 0.0000 0.7500 0.8801; neighbours 11 H at 2.34–2.72 Å
H ×16 at 0.2710 0.5000 0.0000; neighbours 4 Ce at 2.34–2.40 Å
H ×4 at 0.0000 0.7500 0.1250; neighbours 6 Ce at 2.71 Å
Volume 81.8 Å³ per formula unit, formation energy -106 kcal/mol

---

K2CeH2S3O13
Space group C2 (No. 5), 168 atoms in the conventional cell
Cell: a = 20.513 Å, b = 7.041 Å, c = 17.766 Å, β = 122.81 °
K ×4 at 0.2796 0.1599 0.1620; neighbours 9 O at 2.62–2.92 Å
K ×4 at 0.1435 0.1437 0.2912; neighbours 10 O at 2.67–2.97 Å
K ×2 at 0.0000 0.8434 0.0000; neighbours 12 O at 2.87–3.36 Å
K ×2 at 0.0000 0.2478 0.5000; neighbours 10 O at 2.65–3.29 Å
K ×4 at 0.2714 0.6351 0.2703; neighbours 10 O at 2.65–3.50 Å
Ce ×4 at 0.0849 0.3432 0.9158; neighbours 9 O at 2.28–2.47 Å
Ce ×4 at 0.8814 0.6571 0.5778; neighbours 9 O at 2.27–2.46 Å
H ×4 at 0.1210 0.9283 0.9485; neighbours 1 O at 0.98 Å
H ×4 at 0.0563 0.9288 0.8449; neighbours 1 O at 0.97 Å
H ×4 at 0.0324 0.7989 0.6014; neighbours 1 O at 0.98 Å
H ×4 at 0.0003 0.9643 0.6274; neighbours 1 O at 0.97 Å
S ×4 at 0.1027 0.3220 0.0971; neighbours 4 O at 1.44–1.49 Å
S ×4 at 0.3395 0.1386 0.3859; neighbours 4 O at 1.45–1.51 Å
S ×4 at 0.1763 0.1568 0.4980; neighbours 4 O at 1.44–1.49 Å
S ×4 at 0.0430 0.3258 0.7224; neighbours 4 O at 1.45–1.49 Å
S ×4 at 0.9322 0.6887 0.7750; neighbours 4 O at 1.44–1.50 Å
S ×4 at 0.2339 0.6735 0.0454; neighbours 4 O at 1.45–1.50 Å
O ×4 at 0.0748 0.9933 0.9009; neighbours 2 H at 0.97 Å, 1 Ce at 2.47 Å, 1 K at 3.08 Å
O ×4 at 0.9836 0.8539 0.5883; neighbours 2 H at 0.97 Å, 1 Ce at 2.43 Å, 1 K at 3.29 Å
O ×4 at 0.0379 0.2627 0.1055; neighbours 1 S at 1.48 Å, 1 Ce at 2.40 Å, 2 K at 2.92–3.36 Å
O ×4 at 0.1151 0.1709 0.0471; neighbours 1 S at 1.49 Å, 1 Ce at 2.39 Å, 2 K at 2.85–3.07 Å
O ×4 at 0.1719 0.3486 0.1847; neighbours 1 S at 1.44 Å, 3 K at 2.68–2.79 Å
O ×4 at 0.0825 0.4909 0.0385; neighbours 1 S at 1.48 Å, 1 Ce at 2.44 Å, 1 K at 2.87 Å
O ×4 at 0.2964 0.2259 0.4243; neighbours 1 S at 1.51 Å, 1 Ce at 2.36 Å, 1 K at 2.78 Å
O ×4 at 0.3640 0.2826 0.3475; neighbours 1 S at 1.45 Å, 2 K at 2.90–2.97 Å
O ×4 at 0.4083 0.0549 0.4685; neighbours 1 S at 1.50 Å, 1 Ce at 2.40 Å, 1 K at 2.72 Å
O ×4 at 0.2910 0.9968 0.3198; neighbours 1 S at 1.45 Å, 3 K at 2.65–2.97 Å
O ×4 at 0.1534 0.9943 0.4357; neighbours 1 S at 1.48 Å, 1 Ce at 2.45 Å, 1 K at 2.68 Å
O ×4 at 0.6423 0.6443 0.5504; neighbours 1 S at 1.44 Å, 2 K at 2.65–2.68 Å
O ×4 at 0.1521 0.3323 0.4429; neighbours 1 S at 1.49 Å, 1 Ce at 2.36 Å, 1 K at 2.92 Å
O ×4 at 0.7621 0.6615 0.5577; neighbours 1 S at 1.48 Å, 1 Ce at 2.27 Å, 1 K at 3.48 Å
O ×4 at 0.9997 0.4809 0.6591; neighbours 1 S at 1.47 Å, 1 Ce at 2.39 Å, 1 K at 3.27 Å
O ×4 at 0.0004 0.2489 0.7620; neighbours 1 S at 1.49 Å, 1 Ce at 2.40 Å, 1 K at 2.67 Å
O ×4 at 0.1146 0.4033 0.8021; neighbours 1 S at 1.49 Å, 1 Ce at 2.44 Å, 1 K at 2.62 Å
O ×4 at 0.0603 0.1783 0.6789; neighbours 1 S at 1.45 Å, 2 K at 2.76–3.07 Å
O ×4 at 0.0054 0.6094 0.8512; neighbours 1 S at 1.48 Å, 1 Ce at 2.34 Å, 1 K at 3.17 Å
O ×4 at 0.8858 0.5382 0.7094; neighbours 1 S at 1.48 Å, 1 Ce at 2.44 Å, 2 K at 2.84–3.50 Å
O ×4 at 0.9521 0.8190 0.7238; neighbours 1 S at 1.50 Å, 1 Ce at 2.46 Å, 1 K at 2.93 Å
O ×4 at 0.8906 0.7878 0.8075; neighbours 1 S at 1.44 Å, 3 K at 2.92–3.02 Å
O ×4 at 0.7944 0.2193 0.0255; neighbours 1 S at 1.50 Å, 1 Ce at 2.28 Å, 1 K at 2.85 Å
O ×4 at 0.1673 0.5972 0.9582; neighbours 1 S at 1.50 Å, 1 Ce at 2.29 Å, 1 K at 2.91 Å
O ×4 at 0.2069 0.8452 0.0653; neighbours 1 S at 1.45 Å, 2 K at 2.70–3.46 Å
O ×4 at 0.2636 0.5320 0.1154; neighbours 1 S at 1.45 Å, 2 K at 2.71–2.76 Å
Volume 269.6 Å³ per formula unit, formation energy -987 kcal/mol

---

K5Ce2H2S6O25
Space group Cc (No. 9), 160 atoms in the conventional cell
Cell: a = 17.552 Å, b = 6.957 Å, c = 19.234 Å, β = 111.82 °
K ×4 at 0.6476 0.5722 0.2359; neighbours 9 O at 2.70–3.01 Å
K ×4 at 0.9289 0.3710 0.1943; neighbours 9 O at 2.65–3.43 Å
K ×4 at 0.7118 0.1074 0.0876; neighbours 9 O at 2.68–3.17 Å
K ×4 at 0.0843 0.5963 0.4019; neighbours 9 O at 2.65–3.47 Å
K ×4 at 0.8659 0.8584 0.2723; neighbours 9 O at 2.62–3.37 Å
Ce ×4 at 0.9964 0.0706 0.4989; neighbours 9 O at 2.32–2.48 Å
Ce ×4 at 0.7943 0.4304 0.4685; neighbours 9 O at 2.42–2.66 Å
H ×4 at 0.6220 0.0919 0.1934; neighbours 1 O at 0.97 Å
H ×4 at 0.7048 0.1130 0.2573; neighbours 1 O at 0.97 Å
S ×4 at 0.9288 0.8929 0.1258; neighbours 4 O at 1.44–1.51 Å
S ×4 at 0.7123 0.5995 0.0895; neighbours 4 O at 1.45–1.49 Å
S ×4 at 0.0109 0.4218 0.0640; neighbours 4 O at 1.45–1.49 Å
S ×4 at 0.8704 0.3833 0.3410; neighbours 4 O at 1.45–1.52 Å
S ×4 at 0.0743 0.0885 0.3786; neighbours 4 O at 1.44–1.50 Å
S ×4 at 0.7822 0.9223 0.4043; neighbours 4 O at 1.45–1.50 Å
O ×4 at 0.9542 0.7421 0.1812; neighbours 1 S at 1.44 Å, 2 K at 2.65–2.85 Å
O ×4 at 0.0015 0.9963 0.1207; neighbours 1 S at 1.50 Å, 1 Ce at 2.36 Å, 2 K at 2.75–3.43 Å
O ×4 at 0.8915 0.8141 0.0472; neighbours 1 S at 1.51 Å, 2 Ce at 2.48 Å
O ×4 at 0.8725 0.0259 0.1396; neighbours 1 S at 1.45 Å, 3 K at 2.66–2.85 Å
O ×4 at 0.6990 0.7309 0.0254; neighbours 1 S at 1.48 Å, 1 Ce at 2.57 Å, 2 K at 2.76–2.85 Å
O ×4 at 0.7767 0.4628 0.0874; neighbours 1 S at 1.49 Å, 1 Ce at 2.53 Å, 2 K at 2.72–2.77 Å
O ×4 at 0.6372 0.4864 0.0792; neighbours 1 S at 1.48 Å, 1 Ce at 2.41 Å, 2 K at 2.92–3.01 Å
O ×4 at 0.7380 0.7048 0.1593; neighbours 1 S at 1.45 Å, 3 K at 2.70–3.08 Å
O ×4 at 0.5390 0.1117 0.0462; neighbours 1 S at 1.49 Å, 1 Ce at 2.40 Å, 2 K at 2.84–3.47 Å
O ×4 at 0.9224 0.4251 0.0489; neighbours 1 S at 1.47 Å, 1 Ce at 2.42 Å, 1 K at 2.78 Å
O ×4 at 0.5252 0.7756 0.0140; neighbours 1 S at 1.48 Å, 1 Ce at 2.46 Å, 1 K at 2.86 Å
O ×4 at 0.0573 0.3801 0.1424; neighbours 1 S at 1.45 Å, 2 K at 2.78–2.87 Å
O ×4 at 0.9091 0.3060 0.4201; neighbours 1 S at 1.52 Å, 2 Ce at 2.37–2.66 Å
O ×4 at 0.7966 0.4836 0.3427; neighbours 1 S at 1.48 Å, 1 Ce at 2.46 Å, 2 K at 2.73–3.37 Å
O ×4 at 0.8491 0.2286 0.2870; neighbours 1 S at 1.45 Å, 2 K at 2.62–2.83 Å
O ×4 at 0.9267 0.5188 0.3277; neighbours 1 S at 1.46 Å, 3 K at 2.65–2.78 Å
O ×4 at 0.0907 0.2166 0.4447; neighbours 1 S at 1.49 Å, 1 Ce at 2.48 Å, 2 K at 2.76–3.04 Å
O ×4 at 0.0099 0.9557 0.3853; neighbours 1 S at 1.50 Å, 1 Ce at 2.42 Å, 2 K at 2.74–2.78 Å
O ×4 at 0.0454 0.1956 0.3094; neighbours 1 S at 1.44 Å, 3 K at 2.69–3.24 Å
O ×4 at 0.1462 0.9724 0.3843; neighbours 1 S at 1.47 Å, 1 Ce at 2.52 Å, 2 K at 2.90–2.95 Å
O ×4 at 0.7525 0.1116 0.4179; neighbours 1 S at 1.48 Å, 1 Ce at 2.42 Å, 1 K at 2.85 Å
O ×4 at 0.8736 0.9250 0.4271; neighbours 1 S at 1.50 Å, 1 Ce at 2.32 Å, 1 K at 2.97 Å
O ×4 at 0.7627 0.7783 0.4512; neighbours 1 S at 1.47 Å, 1 Ce at 2.48 Å, 1 K at 3.17 Å
O ×4 at 0.7443 0.8775 0.3251; neighbours 1 S at 1.45 Å, 2 K at 2.69–2.86 Å
O ×4 at 0.6675 0.1801 0.2140; neighbours 2 H at 0.97 Å, 2 K at 2.80–2.86 Å
Volume 545.1 Å³ per formula unit, formation energy -1999 kcal/mol